## Crystal structures (computed, machine-learned potential, ±1.5 kcal/mol per atom)

### CaCuRu2P4O14
Space group P1 (No. 1), 22 atoms in the conventional cell
Cell: a = 4.883 Å, b = 7.025 Å, c = 8.200 Å, α = 93.67 °, β = 93.02 °, γ = 109.88 °
Ca ×1 at 0.2728 0.0489 0.5916; neighbours 7 O at 2.34–2.66 Å
Cu ×1 at 0.6593 0.8768 0.2735; neighbours 2 O at 1.91 Å
P ×1 at 0.4029 0.7506 0.8267; neighbours 4 O at 1.51–1.59 Å
P ×1 at 0.6464 0.2627 0.2046; neighbours 4 O at 1.51–1.58 Å
P ×1 at 0.0784 0.6738 0.2948; neighbours 4 O at 1.51–1.57 Å
P ×1 at 0.9733 0.3420 0.7291; neighbours 4 O at 1.51–1.59 Å
Ru ×1 at 0.5331 0.5128 0.5164; neighbours 6 O at 2.08–2.15 Å
Ru ×1 at 0.0343 0.0100 0.0093; neighbours 6 O at 2.00–2.08 Å
O ×1 at 0.1341 0.8549 0.1958; neighbours 1 P at 1.51 Å, 1 Ru at 2.06 Å
O ×1 at 0.9537 0.1511 0.8099; neighbours 1 P at 1.51 Å, 1 Ru at 2.05 Å, 1 Ca at 2.65 Å
O ×1 at 0.5062 0.7675 0.6556; neighbours 1 P at 1.51 Å, 1 Ru at 2.11 Å, 1 Ca at 2.66 Å
O ×1 at 0.5307 0.2492 0.3727; neighbours 1 P at 1.51 Å, 1 Ru at 2.13 Å, 1 Ca at 2.48 Å
O ×1 at 0.1824 0.5291 0.8476; neighbours 2 P at 1.59 Å
O ×1 at 0.8538 0.4882 0.1865; neighbours 2 P at 1.57 Å
O ×1 at 0.2230 0.8920 0.8375; neighbours 1 P at 1.54 Å, 1 Ru at 2.01 Å, 1 Ca at 2.34 Å
O ×1 at 0.8468 0.1337 0.1907; neighbours 1 P at 1.55 Å, 1 Cu at 1.91 Å, 1 Ru at 2.08 Å
O ×1 at 0.3645 0.6330 0.3237; neighbours 1 P at 1.53 Å, 1 Cu at 1.91 Å, 1 Ru at 2.10 Å
O ×1 at 0.6741 0.3594 0.7016; neighbours 1 P at 1.51 Å, 1 Ru at 2.13 Å, 1 Ca at 2.46 Å
O ×1 at 0.6366 0.7879 0.9650; neighbours 1 P at 1.51 Å, 1 Ru at 2.03 Å
O ×1 at 0.4251 0.2256 0.0604; neighbours 1 P at 1.51 Å, 1 Ru at 2.00 Å
O ×1 at 0.1170 0.3319 0.5695; neighbours 1 P at 1.53 Å, 1 Ru at 2.08 Å, 1 Ca at 2.37 Å
O ×1 at 0.9513 0.7113 0.4547; neighbours 1 P at 1.53 Å, 1 Ru at 2.15 Å, 1 Ca at 2.51 Å
Volume 263.2 Å³ per formula unit, formation energy -1057 kcal/mol

### K2RuCl5O
Space group Fmmm (No. 69), 72 atoms in the conventional cell
Cell: a = 9.788 Å, b = 10.228 Å, c = 16.879 Å
K ×8 at 0.7500 0.7500 0.5000; neighbours 8 Cl at 3.13–3.19 Å, 4 O at 3.54 Å
K ×8 at 0.2500 0.7500 0.7500; neighbours 12 Cl at 3.35–3.54 Å
Ru ×8 at 0.0000 0.0000 0.8938; neighbours 1 O at 1.79 Å, 5 Cl at 2.32–2.37 Å
Cl ×8 at 0.0000 0.0000 0.7567; neighbours 1 Ru at 2.32 Å, 4 K at 3.54 Å
Cl ×16 at 0.2416 0.0000 0.8874; neighbours 1 Ru at 2.37 Å, 4 K at 3.19–3.45 Å
Cl ×16 at 0.5000 0.7306 0.8853; neighbours 1 Ru at 2.36 Å, 4 K at 3.13–3.35 Å
O ×4 at 0.5000 0.5000 0.0000; neighbours 2 Ru at 1.79 Å, 4 K at 3.54 Å
O ×4 at 0.0000 0.0000 0.5000; neighbours 4 K at 3.54 Å
Volume 211.2 Å³ per formula unit, formation energy -264 kcal/mol

### CrCl2O4
Space group Pc (No. 7), 14 atoms in the conventional cell
Cell: a = 4.299 Å, b = 11.750 Å, c = 6.019 Å, β = 117.67 °
Cr ×2 at 0.9108 0.2548 0.5011; neighbours 4 O at 1.58–1.78 Å, 2 Cl at 2.95–2.98 Å
Cl ×2 at 0.9650 0.0909 0.1432; neighbours 1 O at 1.67 Å, 1 Cr at 2.98 Å
Cl ×2 at 0.4452 0.4149 0.8483; neighbours 1 O at 1.67 Å, 1 Cr at 2.95 Å
O ×2 at 0.7298 0.1486 0.5533; neighbours 1 Cr at 1.58 Å
O ×2 at 0.6671 0.3635 0.4346; neighbours 1 Cr at 1.58 Å
O ×2 at 0.9781 0.2254 0.2361; neighbours 1 Cl at 1.67 Å, 1 Cr at 1.78 Å
O ×2 at 0.3023 0.2805 0.7848; neighbours 1 Cl at 1.67 Å, 1 Cr at 1.78 Å
Volume 134.6 Å³ per formula unit, formation energy -124 kcal/mol

### Ce3Th3Si4
Space group Amm2 (No. 38), 20 atoms in the conventional cell
Cell: a = 4.163 Å, b = 10.930 Å, c = 11.027 Å
Ce ×4 at 0.0000 0.2521 0.2499; neighbours 4 Si at 3.11–3.14 Å, 4 Ce at 3.51–4.16 Å, 6 Th at 3.54 Å
Ce ×2 at 0.5000 0.5000 0.1787; neighbours 6 Si at 3.12 Å, 6 Ce at 3.51–4.16 Å, 5 Th at 3.95–4.06 Å
Th ×2 at 0.5000 0.5000 0.8203; neighbours 6 Si at 3.08–3.12 Å, 5 Ce at 3.54–3.95 Å, 6 Th at 4.03–4.16 Å
Th ×4 at 0.5000 0.1797 0.0005; neighbours 6 Si at 3.08–3.12 Å, 6 Ce at 3.54–4.06 Å, 5 Th at 3.93–4.16 Å
Si ×2 at 0.0000 0.5000 0.6139; neighbours 1 Si at 2.48 Å, 6 Th at 3.08–3.12 Å, 2 Ce at 3.14 Å
Si ×2 at 0.0000 0.5000 0.3891; neighbours 1 Si at 2.48 Å, 4 Ce at 3.11 Å, 4 Th at 3.11 Å
Si ×4 at 0.0000 0.6129 0.9986; neighbours 1 Si at 2.47 Å, 4 Th at 3.08–3.12 Å, 4 Ce at 3.13 Å
Volume 250.9 Å³ per formula unit, formation energy -171 kcal/mol